## Crystal structures (calculated, ±0.07 eV per atom)

### KUP3O11
Space group P2_1/c (No. 14), 128 atoms in the conventional cell
Cell: a = 14.725 Å, b = 8.569 Å, c = 19.832 Å, β = 131.67 °
K ×4 at 0.9596 0.4124 0.7202; neighbours 7 O at 2.73–3.14 Å
K ×4 at 0.4991 0.8433 0.2771; neighbours 8 O at 2.70–3.08 Å
U ×4 at 0.7278 0.3936 0.9858; neighbours 7 O at 1.77–2.40 Å
U ×4 at 0.2408 0.1711 0.7594; neighbours 7 O at 1.77–2.43 Å
P ×4 at 0.8790 0.1745 0.3984; neighbours 4 O at 1.48–1.59 Å
P ×4 at 0.7985 0.3961 0.2620; neighbours 4 O at 1.47–1.61 Å
P ×4 at 0.1425 0.2303 0.5404; neighbours 4 O at 1.48–1.59 Å
P ×4 at 0.6408 0.1965 0.1076; neighbours 4 O at 1.48–1.60 Å
P ×4 at 0.7246 0.5312 0.4620; neighbours 4 O at 1.47–1.61 Å
P ×4 at 0.6163 0.7516 0.5075; neighbours 4 O at 1.48–1.59 Å
O ×4 at 0.7595 0.8741 0.4368; neighbours 1 P at 1.49 Å, 1 U at 2.39 Å, 1 K at 2.94 Å
O ×4 at 0.9819 0.6749 0.0534; neighbours 2 P at 1.58 Å
O ×4 at 0.6424 0.2928 0.0462; neighbours 1 P at 1.48 Å, 1 U at 2.40 Å
O ×4 at 0.6044 0.3520 0.8693; neighbours 1 U at 1.78 Å, 2 K at 2.77–2.97 Å
O ×4 at 0.2865 0.3593 0.4779; neighbours 2 P at 1.58–1.61 Å
O ×4 at 0.6181 0.5470 0.3652; neighbours 1 P at 1.47 Å, 2 K at 2.74–2.92 Å
O ×4 at 0.1055 0.8488 0.2379; neighbours 1 P at 1.47 Å, 2 K at 2.77–2.81 Å
O ×4 at 0.8528 0.4489 0.0987; neighbours 1 U at 1.77 Å, 1 K at 2.96 Å
O ×4 at 0.8206 0.0572 0.3253; neighbours 1 P at 1.48 Å, 1 U at 2.33 Å
O ×4 at 0.6742 0.3007 0.1882; neighbours 2 P at 1.60–1.61 Å, 1 K at 3.08 Å
O ×4 at 0.5048 0.1509 0.0596; neighbours 2 P at 1.59 Å
O ×4 at 0.2392 0.0612 0.2500; neighbours 1 P at 1.48 Å, 1 U at 2.30 Å
O ×4 at 0.1557 0.3969 0.5128; neighbours 2 P at 1.59–1.60 Å
O ×4 at 0.1046 0.3189 0.2413; neighbours 1 U at 1.79 Å, 2 K at 2.73–2.78 Å
O ×4 at 0.6491 0.7687 0.5956; neighbours 1 P at 1.48 Å, 1 U at 2.32 Å
O ×4 at 0.7663 0.3767 0.5090; neighbours 1 P at 1.49 Å, 1 U at 2.36 Å, 1 K at 3.14 Å
O ×4 at 0.8662 0.3392 0.9662; neighbours 1 P at 1.48 Å, 1 U at 2.36 Å
O ×4 at 0.6230 0.6569 0.7209; neighbours 1 U at 1.77 Å, 1 K at 2.70 Å
O ×4 at 0.6008 0.6018 0.9602; neighbours 1 P at 1.49 Å, 1 U at 2.38 Å, 1 K at 2.90 Å
O ×4 at 0.8706 0.7471 0.8922; neighbours 1 P at 1.48 Å, 1 U at 2.37 Å
O ×4 at 0.1701 0.6580 0.6467; neighbours 2 P at 1.59–1.61 Å
O ×4 at 0.2869 0.5499 0.3550; neighbours 1 P at 1.49 Å, 1 U at 2.43 Å, 1 K at 2.88 Å
Volume 233.7 Å³ per formula unit, formation energy -43.63 eV per formula unit

### NpIr2Si2
Space group P4/nmm (No. 129), 10 atoms in the conventional cell, origin choice 2
Cell: a = 4.099 Å, c = 9.805 Å
Np ×2 at 0.7500 0.7500 0.2555; neighbours 9 Ir at 3.12–3.65 Å, 8 Si at 3.14 Å, 4 Np at 4.10 Å
Si ×2 at 0.7500 0.2500 0.5000; neighbours 4 Ir at 2.40 Å, 4 Np at 3.15 Å
Si ×2 at 0.7500 0.7500 0.8683; neighbours 5 Ir at 2.36–2.42 Å, 4 Np at 3.14 Å
Ir ×2 at 0.2500 0.7500 0.0000; neighbours 4 Si at 2.42 Å, 4 Ir at 2.90 Å, 4 Np at 3.24 Å
Ir ×2 at 0.7500 0.7500 0.6276; neighbours 5 Si at 2.36–2.40 Å, 5 Np at 3.12–3.65 Å
Volume 82.4 Å³ per formula unit, formation energy -4.38 eV per formula unit

### Zn2LaAsO2
Space group R-3m (No. 166), 18 atoms in the conventional cell
Cell: a = 3.894 Å, c = 24.343 Å
La ×3 at 0.3333 0.6667 0.6667; neighbours 6 O at 2.46 Å
Zn ×6 at 0.6667 0.3333 0.5465; neighbours 1 O at 1.92 Å, 3 As at 2.52 Å
As ×3 at 0.6667 0.3333 0.8333; neighbours 6 Zn at 2.52 Å
O ×6 at 0.0000 0.0000 0.7081; neighbours 1 Zn at 1.92 Å, 3 La at 2.46 Å
Volume 106.5 Å³ per formula unit, formation energy -11.46 eV per formula unit

### Sr4TiP4
Space group P-43n (No. 218), 72 atoms in the conventional cell
Cell: a = 12.544 Å
Sr ×8 at 0.1482 0.1482 0.1482; neighbours 6 P at 3.09–3.30 Å, 1 Ti at 3.22 Å, 9 Sr at 3.97–4.45 Å
Sr ×24 at 0.9060 0.8626 0.6479; neighbours 6 P at 3.06–3.32 Å, 1 Ti at 3.20 Å, 9 Sr at 3.97–4.45 Å
Ti ×2 at 0.5000 0.5000 0.5000; neighbours 4 P at 2.37 Å, 4 Sr at 3.22 Å
Ti ×6 at 0.7500 0.0000 0.5000; neighbours 4 P at 2.38 Å, 4 Sr at 3.20 Å
P ×8 at 0.8908 0.8908 0.8908; neighbours 1 Ti at 2.37 Å, 6 Sr at 3.07–3.30 Å
P ×24 at 0.6453 0.8920 0.6155; neighbours 1 Ti at 2.38 Å, 6 Sr at 3.06–3.32 Å
Volume 246.7 Å³ per formula unit, formation energy -11.35 eV per formula unit

* * *

## Crystal structures (±3 kJ/mol per atom)

Cs3PrCl6
Space group C2/c (No. 15), 80 atoms in the conventional cell
Cell: a = 26.957 Å, b = 8.136 Å, c = 13.006 Å, β = 99.42 °
Cs ×8; neighbours 11 Cl at 3.54–4.33 Å
Cs ×8; neighbours 8 Cl at 3.34–3.70 Å
Cs ×8; neighbours 8 Cl at 3.35–3.70 Å
Pr ×4; neighbours 6 Cl at 2.70–2.74 Å
Pr ×4; neighbours 6 Cl at 2.73–2.74 Å
Cl ×8; neighbours 1 Pr at 2.74 Å, 4 Cs at 3.35–3.70 Å
Cl ×8; neighbours 1 Pr at 2.74 Å, 5 Cs at 3.34–3.99 Å
Cl ×8; neighbours 1 Pr at 2.73 Å, 4 Cs at 3.36–3.86 Å
Cl ×8; neighbours 1 Pr at 2.74 Å, 5 Cs at 3.38–4.33 Å
Cl ×8; neighbours 1 Pr at 2.70 Å, 5 Cs at 3.49–4.08 Å
Cl ×8; neighbours 1 Pr at 2.74 Å, 4 Cs at 3.38–3.49 Å
Volume 351.7 Å³ per formula unit, formation energy −2413 kJ/mol

---

Ca3Cr2Si3O12
Space group Ia-3d (No. 230), 160 atoms in the conventional cell
Cell: a = 11.959 Å
Ca ×24; neighbours 8 O at 2.34–2.49 Å
Cr ×16; neighbours 6 O at 1.99 Å
Si ×24; neighbours 4 O at 1.64 Å
O ×96; neighbours 1 Si at 1.64 Å, 1 Cr at 1.99 Å, 2 Ca at 2.34–2.49 Å
Volume 213.8 Å³ per formula unit, formation energy −6141 kJ/mol

---

ZnO
Space group P6_3/mmc (No. 194), 4 atoms in the conventional cell
Cell: a = 3.245 Å, c = 6.669 Å
Zn ×2; neighbours 3 O at 1.87 Å
O ×2; neighbours 3 Zn at 1.87 Å
Volume 30.4 Å³ per formula unit, formation energy −289 kJ/mol